Relaxed crystal structure (computed, from a machine-learned potential, ±0.7 kcal/mol per atom)

### Pb5Al3F19
Space group P1 (No. 1), 54 atoms in the conventional cell
Cell: a = 7.173 Å, b = 10.608 Å, c = 10.612 Å, α = 83.81 °, β = 70.33 °, γ = 71.09 °
Al ×1; neighbours 6 F at 1.79–1.82 Å
Al ×1; neighbours 6 F at 1.79–1.83 Å
Al ×1; neighbours 6 F at 1.78–1.83 Å
Al ×1; neighbours 6 F at 1.77–1.84 Å
Al ×1; neighbours 6 F at 1.78–1.84 Å
Al ×1; neighbours 6 F at 1.78–1.83 Å
Pb ×1; neighbours 8 F at 2.38–2.86 Å
Pb ×1; neighbours 9 F at 2.34–2.93 Å
Pb ×1; neighbours 8 F at 2.44–2.78 Å
Pb ×1; neighbours 7 F at 2.23–2.94 Å
Pb ×1; neighbours 8 F at 2.27–2.74 Å
Pb ×1; neighbours 10 F at 2.28–2.94 Å
Pb ×1; neighbours 8 F at 2.45–2.79 Å
Pb ×1; neighbours 9 F at 2.41–2.89 Å
Pb ×1; neighbours 10 F at 2.32–2.94 Å
Pb ×1; neighbours 8 F at 2.35–2.82 Å
F ×1; neighbours 1 Al at 1.78 Å, 2 Pb at 2.52–2.79 Å
F ×1; neighbours 1 Al at 1.78 Å, 2 Pb at 2.51–2.94 Å
F ×1; neighbours 1 Al at 1.80 Å, 2 Pb at 2.55–2.76 Å
F ×1; neighbours 1 Al at 1.80 Å, 2 Pb at 2.51–2.53 Å
F ×1; neighbours 1 Al at 1.78 Å, 2 Pb at 2.55–2.86 Å
F ×1; neighbours 1 Al at 1.80 Å, 3 Pb at 2.51–2.79 Å
F ×1; neighbours 1 Al at 1.78 Å, 2 Pb at 2.49–2.85 Å
F ×1; neighbours 2 Al at 1.84 Å
F ×1; neighbours 1 Al at 1.80 Å, 2 Pb at 2.51–2.77 Å
F ×1; neighbours 1 Al at 1.80 Å, 2 Pb at 2.46–2.78 Å
F ×1; neighbours 1 Al at 1.78 Å, 1 Pb at 2.51 Å
F ×1; neighbours 1 Al at 1.78 Å, 3 Pb at 2.67–2.94 Å
F ×1; neighbours 1 Al at 1.79 Å, 2 Pb at 2.45–2.78 Å
F ×1; neighbours 1 Al at 1.78 Å, 3 Pb at 2.71–2.82 Å
F ×1; neighbours 1 Al at 1.79 Å, 2 Pb at 2.45–2.59 Å
F ×1; neighbours 1 Al at 1.82 Å, 2 Pb at 2.36–2.67 Å
F ×1; neighbours 1 Al at 1.79 Å, 2 Pb at 2.54–2.82 Å
F ×1; neighbours 1 Al at 1.80 Å, 2 Pb at 2.48–2.50 Å
F ×1; neighbours 1 Al at 1.80 Å, 2 Pb at 2.44–2.70 Å
F ×1; neighbours 1 Al at 1.79 Å, 3 Pb at 2.66–2.84 Å
F ×1; neighbours 1 Al at 1.83 Å, 3 Pb at 2.60–2.75 Å
F ×1; neighbours 4 Pb at 2.32–2.82 Å
F ×1; neighbours 1 Al at 1.79 Å, 2 Pb at 2.41–2.69 Å
F ×1; neighbours 1 Al at 1.79 Å, 2 Pb at 2.34–2.82 Å
F ×1; neighbours 1 Al at 1.78 Å, 3 Pb at 2.65–2.82 Å
F ×1; neighbours 1 Al at 1.79 Å, 2 Pb at 2.47–2.85 Å
F ×1; neighbours 1 Al at 1.77 Å, 1 Pb at 2.38 Å
F ×1; neighbours 2 Al at 1.80 Å
F ×1; neighbours 1 Al at 1.83 Å, 3 Pb at 2.53–2.85 Å
F ×1; neighbours 1 Al at 1.81 Å, 3 Pb at 2.50–2.78 Å
F ×1; neighbours 1 Al at 1.82 Å, 3 Pb at 2.54–2.94 Å
F ×1; neighbours 1 Al at 1.83 Å, 3 Pb at 2.41–2.93 Å
F ×1; neighbours 1 Al at 1.79 Å, 1 Pb at 2.48 Å
F ×1; neighbours 1 Al at 1.82 Å, 3 Pb at 2.52–2.89 Å
F ×1; neighbours 3 Pb at 2.28–2.65 Å
F ×1; neighbours 3 Pb at 2.27–2.63 Å
F ×1; neighbours 3 Pb at 2.23–2.77 Å
F ×1; neighbours 1 Al at 1.79 Å, 2 Pb at 2.49–2.54 Å
Volume 359.7 Å³ per formula unit, formation energy -1899 kcal/mol

* * *

Relaxed crystal structures (±3 kJ/mol per atom)

PbAlF5
Space group I4/m (No. 87), 112 atoms in the conventional cell
Cell: a = 14.179 Å, c = 7.146 Å
Al ×4 at 0.5000 0.5000 0.7480; neighbours 6 F at 1.77–1.80 Å
Al ×8 at 0.8196 0.3368 0.5000; neighbours 6 F at 1.79–1.83 Å
Al ×4 at 0.0000 0.5000 0.0000; neighbours 6 F at 1.77–1.81 Å
Pb ×8 at 0.2761 0.5523 0.0000; neighbours 8 F at 2.34–2.72 Å
Pb ×8 at 0.0756 0.7610 0.0000; neighbours 9 F at 2.46–2.87 Å
F ×16 at 0.8995 0.2915 0.3280; neighbours 1 Al at 1.79 Å, 2 Pb at 2.48–2.67 Å
F ×4 at 0.0000 0.5000 0.7500; neighbours 2 Al at 1.79 Å
F ×2 at 0.5000 0.5000 0.5000; neighbours 2 Al at 1.77 Å
F ×16 at 0.7466 0.3929 0.3278; neighbours 1 Al at 1.79 Å, 2 Pb at 2.49–2.87 Å
F ×8 at 0.2467 0.7330 0.0000; neighbours 1 Al at 1.80 Å, 2 Pb at 2.46–2.60 Å
F ×2 at 0.5000 0.5000 0.0000; neighbours 2 Al at 1.80 Å
F ×8 at 0.1112 0.5628 0.0000; neighbours 1 Al at 1.81 Å, 2 Pb at 2.34–2.85 Å
F ×16 at 0.0472 0.8836 0.7466; neighbours 1 Al at 1.78 Å, 2 Pb at 2.54–2.72 Å
F ×8 at 0.8865 0.4475 0.5000; neighbours 2 Al at 1.77–1.83 Å, 1 Pb at 2.77 Å
Volume 89.8 Å³ per formula unit, formation energy -2194 kJ/mol

Pb5Al3F19
Space group P1 (No. 1), 216 atoms in the conventional cell
Cell: a = 7.177 Å, b = 20.034 Å, c = 20.066 Å, α = 89.91 °, β = 89.99 °, γ = 89.99 °
Al: neighbours 6 F at 1.77–1.85 Å
Pb: neighbours 6 to 10 F at 2.22–2.97 Å
F: neighbours 0 to 2 Al at 1.77–1.85 Å, 0 to 4 Pb at 2.22–2.97 Å
Volume 360.6 Å³ per formula unit, formation energy -7945 kJ/mol

RbAlF4
Space group P4/mmm (No. 123), 6 atoms in the conventional cell
Cell: a = 3.636 Å, c = 6.239 Å
Rb ×1 at 0.5000 0.5000 0.0000; neighbours 16 F at 2.91–3.61 Å
Al ×1 at 0.0000 0.0000 0.5000; neighbours 6 F at 1.76–1.82 Å
F ×2 at 0.0000 0.0000 0.7815; neighbours 1 Al at 1.76 Å, 4 Rb at 2.91 Å
F ×2 at 0.0000 0.5000 0.5000; neighbours 2 Al at 1.82 Å, 4 Rb at 3.61 Å
Volume 82.5 Å³ per formula unit, formation energy -2138 kJ/mol

RbAlF4
Space group I4/mcm (No. 140), 120 atoms in the conventional cell
Cell: a = 11.615 Å, c = 12.449 Å
Rb ×16 at 0.6596 0.8404 0.1867; neighbours 13 F at 2.69–3.45 Å
Rb ×4 at 0.5000 0.5000 0.2500; neighbours 16 F at 2.93–3.61 Å
Al ×16 at 0.2077 0.0767 0.5000; neighbours 6 F at 1.75–1.86 Å
Al ×4 at 0.0000 0.5000 0.0000; neighbours 6 F at 1.74–1.81 Å
F ×8 at 0.5000 0.0000 0.1398; neighbours 1 Al at 1.74 Å, 4 Rb at 2.69–3.40 Å
F ×8 at 0.2807 0.7807 0.0000; neighbours 2 Al at 1.86 Å, 2 Rb at 3.06 Å
F ×32 at 0.0796 0.7910 0.3593; neighbours 1 Al at 1.75 Å, 4 Rb at 2.79–3.22 Å
F ×16 at 0.8442 0.5014 0.5000; neighbours 2 Al at 1.81–1.83 Å, 2 Rb at 2.96 Å
F ×16 at 0.6423 0.5665 0.5000; neighbours 2 Al at 1.81–1.83 Å, 4 Rb at 3.45–3.61 Å
Volume 84.0 Å³ per formula unit, formation energy -2136 kJ/mol